Crystal structures of GaPtO2 (computed, from a machine-learned potential, ±0.6 kcal/mol)

1) R-3m, 44.2 Å³ per formula unit, relative energy 0.0 kcal/mol; a = 2.898 Å, c = 18.222 Å
   Ga (0.000, 0.000, 0.500): 6 O at 1.96 Å
   Pt (0.667, 0.333, 0.333): 2 O at 2.02 Å
   O (0.333, 0.667, 0.556): 3 Ga at 1.96 Å, 1 Pt at 2.02 Å

2) P6_3/mmc, 44.2 Å³ per formula unit, relative energy 0.0 kcal/mol; a = 2.898 Å, c = 12.148 Å
   Ga (0.000, 0.000, 0.500): 6 O at 1.96 Å
   Pt (0.667, 0.333, 0.750): 2 O at 2.02 Å
   O (0.667, 0.333, 0.584): 3 Ga at 1.96 Å, 1 Pt at 2.02 Å

* * *

Crystal structures of GaS (±7 meV/atom)

a) P6_3/mmc, 42.8 Å³ per formula unit, energy above the lowest 0 meV/atom
   Ga: 3 S at 2.33 Å, 1 Ga at 2.45 Å
   S: 3 Ga at 2.33 Å

b) R-3m, 43.0 Å³ per formula unit, energy above the lowest 2 meV/atom
   Ga: 3 S at 2.33 Å, 1 Ga at 2.44 Å
   S: 3 Ga at 2.33 Å

c) P6_3/mmc, 42.9 Å³ per formula unit, energy above the lowest 0 meV/atom
   Ga: 3 S at 2.33 Å, 1 Ga at 2.45 Å
   S: 3 Ga at 2.33 Å

* * *

Crystal structures of GaSb (±0.3 kcal/mol)

A) P1, 52.7 Å³ per formula unit, relative energy 13.3 kcal/mol; a = 13.122 Å, b = 14.176 Å, c = 14.283 Å, α = 91.6 °, β = 90.5 °, γ = 97.0 °
   Ga: 0 to 5 Ga at 2.42–3.05 Å, 1 to 4 Sb at 2.61–3.24 Å
   Sb: 0 to 6 Ga at 2.61–3.24 Å, 0 to 4 Sb at 2.80–3.33 Å
B) F-43m, 56.7 Å³ per formula unit, relative energy 0.0 kcal/mol; a = 6.098 Å
   Ga: 4 Sb at 2.64 Å
   Sb: 4 Ga at 2.64 Å
C) P1, 52.3 Å³ per formula unit, relative energy 13.1 kcal/mol; a = 13.056 Å, b = 13.552 Å, c = 15.005 Å, α = 89.4 °, β = 89.4 °, γ = 80.2 °
   Ga: 2 to 4 Sb at 2.62–3.26 Å, 0 to 4 Ga at 2.44–3.04 Å
   Sb: 1 to 6 Ga at 2.62–3.26 Å, 0 to 5 Sb at 2.81–3.31 Å
D) P6_3mc, 56.7 Å³ per formula unit, relative energy 0.5 kcal/mol; a = 4.297 Å, c = 7.086 Å
   Ga: 4 Sb at 2.64 Å
   Sb: 4 Ga at 2.64 Å
E) I-4m2, 45.9 Å³ per formula unit, relative energy 10.3 kcal/mol; a = 5.434 Å, c = 3.106 Å
   Ga: 4 Sb at 2.83 Å
   Sb: 4 Ga at 2.83 Å, 2 Sb at 3.11 Å
F) P1, 51.5 Å³ per formula unit, relative energy 13.4 kcal/mol; a = 12.343 Å, b = 14.494 Å, c = 14.496 Å, α = 90.9 °, β = 92.0 °, γ = 96.0 °
   Ga: 0 to 5 Ga at 2.46–3.02 Å, 0 to 4 Sb at 2.64–3.23 Å
   Sb: 1 to 5 Ga at 2.64–3.23 Å, 0 to 3 Sb at 2.81–3.33 Å

* * *

Crystal structures of GaSn3 (±3 kJ/mol)

a) I4/mmm, 98.4 Å³ per formula unit, relative energy 0.7 kJ/mol; a = 4.566 Å, c = 9.438 Å
   Ga (0.500, 0.500, 0.500): 4 Sn at 3.23 Å
   Sn (0.500, 0.000, 0.750): 8 Sn at 3.23–3.28 Å
   Sn (0.500, 0.500, 0.000): 4 Ga at 3.23 Å, 8 Sn at 3.28 Å
b) P6_3/mmc, 97.6 Å³ per formula unit, relative energy 0.0 kJ/mol; a = 6.489 Å, c = 5.350 Å
   Ga (0.667, 0.333, 0.250): 12 Sn at 3.24 Å
   Sn (0.337, 0.169, 0.750): 8 Sn at 3.21–3.28 Å, 4 Ga at 3.24 Å
c) Fm-3m, 97.5 Å³ per formula unit, relative energy 4.7 kJ/mol; a = 7.307 Å
   Ga (0.000, 0.500, 0.500): 8 Sn at 3.16 Å
   Sn (0.750, 0.750, 0.250): 4 Sn at 3.16 Å, 4 Ga at 3.16 Å
   Sn (0.000, 0.500, 0.000): 8 Sn at 3.16 Å

* * *

Crystal structures of GaV2O5 (±1.2 kcal/mol)

a) P1, 87.6 Å³ per formula unit, energy above the lowest 24.5 kcal/mol; a = 5.066 Å, b = 7.600 Å, c = 8.039 Å, α = 108.8 °, β = 101.0 °, γ = 108.5 °
   V: 6 O at 1.65–2.19 Å, 1 to 2 V at 2.52–2.85 Å
   Ga: 4 to 6 O at 1.80–2.17 Å
   O: 0 to 2 Ga at 1.80–2.17 Å, 1 to 4 V at 1.65–2.19 Å
b) P-1, 81.1 Å³ per formula unit, energy above the lowest 0.0 kcal/mol; a = 5.991 Å, b = 8.972 Å, c = 9.754 Å, α = 95.0 °, β = 107.9 °, γ = 99.5 °
   V: 6 O at 1.74–2.14 Å
   Ga: 4 to 6 O at 1.79–2.04 Å
   O: 1 to 4 V at 1.74–2.14 Å, 0 to 3 Ga at 1.79–2.04 Å

* * *

Crystal structures of Gd (±0.6 kJ/mol)

1) P6_3/mmc, 32.5 Å³ per formula unit, relative energy 0.0 kJ/mol
   Gd: 12 Gd at 3.56–3.61 Å

2) P6_3/mmc, 32.2 Å³ per formula unit, relative energy 1.2 kJ/mol
   Gd: 12 Gd at 3.56–3.59 Å
   Gd: 12 Gd at 3.56–3.59 Å

3) R-3m, 32.3 Å³ per formula unit, relative energy 0.9 kJ/mol
   Gd: 12 Gd at 3.57–3.59 Å
   Gd: 12 Gd at 3.55–3.59 Å

4) Im-3m, 32.5 Å³ per formula unit, relative energy 7.2 kJ/mol
   Gd: 14 Gd at 3.48–4.02 Å

5) Fm-3m, 32.2 Å³ per formula unit, relative energy 2.6 kJ/mol
   Gd: 12 Gd at 3.57 Å